Crystal structures of LuPt2Si2 (computed, ±3 kJ/mol)

a) C2/m, 83.7 Å³ per formula unit, energy above the lowest 0.0 kJ/mol
   Lu: 10 Si at 2.91–3.51 Å, 8 Pt at 3.00–3.31 Å, 4 Lu at 4.30 Å
   Si: 1 Si at 2.38 Å, 4 Pt at 2.42–2.46 Å, 5 Lu at 2.91–3.51 Å
   Pt: 4 Si at 2.42–2.46 Å, 3 Pt at 2.78–2.90 Å, 4 Lu at 3.00–3.31 Å

b) I4/mmm, 84.8 Å³ per formula unit, energy above the lowest 40.6 kJ/mol
   Lu: 10 Pt at 3.19–3.72 Å, 8 Si at 3.25 Å, 4 Lu at 4.10 Å
   Si: 4 Pt at 2.38 Å, 4 Lu at 3.25 Å
   Pt: 4 Si at 2.38 Å, 1 Pt at 2.63 Å, 5 Lu at 3.19–3.72 Å

---

Crystal structures of LuRhO3

1) Pnma, 54.5 Å³ per formula unit, relative energy 0.0 kJ/mol
   Lu: 8 O at 2.17–2.64 Å
   Rh: 6 O at 2.03 Å
   O: 2 Rh at 2.03 Å, 2 Lu at 2.17–2.21 Å
   O: 2 Rh at 2.04 Å, 3 Lu at 2.21–2.64 Å
2) R3, 59.4 Å³ per formula unit, relative energy 169.3 kJ/mol
   Lu: 6 O at 2.26 Å
   Rh: 6 O at 2.03 Å
   O: 2 Rh at 2.03 Å, 2 Lu at 2.26 Å

---

Crystal structures of LuRu3 (±0.6 kcal/mol)

A) Pm-3m, 62.4 Å³ per formula unit, energy above the lowest 0.0 kcal/mol
   Lu: 12 Ru at 2.80 Å, 6 Lu at 3.97 Å
   Ru: 8 Ru at 2.80 Å, 4 Lu at 2.80 Å

B) I4/mmm, 62.4 Å³ per formula unit, energy above the lowest 0.6 kcal/mol
   Lu: 14 Ru at 2.79–4.01 Å, 4 Lu at 3.95 Å
   Ru: 8 Ru at 2.79–2.81 Å, 4 Lu at 2.81 Å
   Ru: 6 Lu at 2.79–4.01 Å, 8 Ru at 2.81 Å

---

Crystal structures of LuS2 (±1.9 kJ/mol)

a) P4/nmm, 55.1 Å³ per formula unit, relative energy 13.7 kJ/mol
   Lu: 9 S at 2.76–2.83 Å
   S: 5 Lu at 2.76 Å
   S: 4 Lu at 2.83 Å
b) Amm2, 60.8 Å³ per formula unit, relative energy 0.0 kJ/mol
   Lu: 8 S at 2.62–3.01 Å
   Lu: 8 S at 2.62–2.86 Å
   S: 1 S at 2.11 Å, 4 Lu at 2.86–3.01 Å
   S: 4 Lu at 2.62–2.67 Å
   S: 4 Lu at 2.62–2.67 Å

---

Crystal structures of LuSBr

a) Pmmn, 82.9 Å³ per formula unit, energy above the lowest 0.0 kJ/mol
   Lu: 4 S at 2.66–2.68 Å, 2 Br at 2.74 Å
   S: 4 Lu at 2.66–2.68 Å
   Br: 2 Lu at 2.74 Å
b) Pmmn, 82.7 Å³ per formula unit, energy above the lowest 0.0 kJ/mol
   Lu: 4 S at 2.66–2.68 Å, 2 Br at 2.74 Å
   S: 4 Lu at 2.66–2.68 Å
   Br: 2 Lu at 2.74 Å

---

Crystal structures of LuScO3 (±7 meV/atom)

1) Pnma, 59.0 Å³ per formula unit, relative energy 0 meV/atom; a = 5.641 Å, b = 7.852 Å, c = 5.330 Å
   Lu (0.935, 0.250, 0.022): 8 O at 2.17–2.86 Å
   Sc (0.500, 0.000, 0.000): 6 O at 2.06–2.13 Å
   O (0.436, 0.750, 0.138): 2 Sc at 2.13 Å, 2 Lu at 2.17–2.26 Å
   O (0.192, 0.428, 0.189): 2 Sc at 2.06–2.08 Å, 3 Lu at 2.20–2.86 Å

2) P6_3cm, 64.2 Å³ per formula unit, relative energy 12 meV/atom; a = 6.074 Å, c = 12.047 Å
   Lu (0.667, 0.333, 0.733): 7 O at 2.25–2.56 Å
   Lu (0.000, 0.000, 0.771): 7 O at 2.24–2.40 Å
   Sc (0.666, 0.666, 0.999): 5 O at 2.03–2.05 Å
   O (0.694, 0.694, 0.168): 1 Sc at 2.04 Å, 3 Lu at 2.24–2.25 Å
   O (0.638, 0.638, 0.831): 1 Sc at 2.03 Å, 3 Lu at 2.28–2.31 Å
   O (0.667, 0.333, 0.521): 3 Sc at 2.04 Å, 1 Lu at 2.56 Å
   O (0.000, 0.000, 0.971): 3 Sc at 2.05 Å, 1 Lu at 2.40 Å